## Bond lengths by coordination number (computed)

- V–I: neighbours 6, average length, median 2.83 Å, average length, middle 80% 2.78–2.84 Å, crystals 5, example VI2
- Nb–I: neighbours 6, average length, median 2.80 Å, average length, middle 80% 2.78–2.88 Å, crystals 4, example NbI5
- Ta–I: neighbours 6, average length, median 2.81 Å, average length, middle 80% 2.74–2.82 Å, crystals 19, example TaI5


| bond | neighbours | average length, median (Å) | average length, middle 80% (Å) | crystals | example |
| --- | --- | --- | --- | --- | --- |
| V–O | 8 | 2.00 | 1.91–2.10 | 4 | K3VO8 |
| Nb–O | 8 | 2.10 | 2.02–2.17 | 14 | AgNb3O8 |
| Ta–O | 8 | 2.07 | 2.02–2.13 | 10 | TaBO4 |